## Crystal structures (computed, ±0.05 eV/atom)

BiPO4
Space group P3_121 (No. 152), 18 atoms in the conventional cell
Cell: a = 6.954 Å, c = 6.440 Å
Bi ×3 at 0.4853 0.0000 0.8333; neighbours 8 O at 2.19–2.85 Å
P ×3 at 0.4363 0.0000 0.3333; neighbours 4 O at 1.54 Å
O ×6 at 0.2310 0.8405 0.2057; neighbours 1 P at 1.54 Å, 2 Bi at 2.19–2.85 Å
O ×6 at 0.4984 0.8772 0.4944; neighbours 1 P at 1.54 Å, 2 Bi at 2.36–2.58 Å
Volume 89.9 Å³ per formula unit, formation energy -2.076 eV/atom

CuTb3SiSe7
Space group P6_3 (No. 173), 24 atoms in the conventional cell
Cell: a = 10.292 Å, c = 5.899 Å
Tb ×6 at 0.3559 0.2269 0.2366; neighbours 8 Se at 2.88–3.18 Å
Cu ×2 at 0.0000 0.0000 0.7015; neighbours 3 Se at 2.36 Å
Si ×2 at 0.3333 0.6667 0.3258; neighbours 4 Se at 2.23–2.28 Å
Se ×2 at 0.3333 0.6667 0.9471; neighbours 1 Si at 2.23 Å, 3 Tb at 3.08 Å
Se ×6 at 0.0953 0.2612 0.2180; neighbours 1 Cu at 2.36 Å, 4 Tb at 2.88–3.18 Å
Se ×6 at 0.4184 0.5200 0.4791; neighbours 1 Si at 2.28 Å, 3 Tb at 2.90–3.10 Å
Volume 270.6 Å³ per formula unit, formation energy -1.566 eV/atom
Same arrangement of atoms: CuNd3SiS7, CuDy3GeSe7, CuCe3SiS7, CuHo3GeS7

H4N2O3
Space group P2_1/m (No. 11), 18 atoms in the conventional cell
Cell: a = 4.820 Å, b = 5.177 Å, c = 5.734 Å, β = 91.13 °
H ×2 at 0.2577 0.2500 0.8593; neighbours 1 N at 1.03 Å
H ×2 at 0.1603 0.2500 0.5745; neighbours 1 N at 1.03 Å
H ×4 at 0.9737 0.4109 0.7696; neighbours 1 N at 1.02 Å
N ×2 at 0.0923 0.2500 0.7439; neighbours 4 H at 1.02 Å
N ×2 at 0.4981 0.2500 0.2478; neighbours 3 O at 1.24–1.27 Å
O ×2 at 0.2345 0.2500 0.2593; neighbours 1 N at 1.27 Å
O ×2 at 0.6408 0.2500 0.4294; neighbours 1 N at 1.24 Å
O ×2 at 0.6062 0.2500 0.0522; neighbours 1 N at 1.25 Å
Volume 71.5 Å³ per formula unit, formation energy -0.512 eV/atom

LiAuZn2
Space group Fm-3m (No. 225), 16 atoms in the conventional cell
Cell: a = 6.143 Å
Li ×4 at 0.5000 0.5000 0.0000; neighbours 8 Zn at 2.66 Å, 6 Au at 3.07 Å
Zn ×8 at 0.2500 0.7500 0.7500; neighbours 4 Li at 2.66 Å, 4 Au at 2.66 Å
Au ×4 at 0.5000 0.5000 0.5000; neighbours 8 Zn at 2.66 Å, 6 Li at 3.07 Å
Volume 57.9 Å³ per formula unit, formation energy -0.371 eV/atom
Same arrangement of atoms: SmErIn2, GdDyIn2, ErTmIn2, YLuHg2

GdCu4Au
Space group F-43m (No. 216), 24 atoms in the conventional cell
Cell: a = 7.093 Å
Gd ×4 at 0.0000 0.5000 0.0000; neighbours 12 Cu at 2.94 Å, 4 Au at 3.07 Å
Cu ×16 at 0.3760 0.3760 0.1240; neighbours 6 Cu at 2.49–2.53 Å, 3 Au at 2.94 Å, 3 Gd at 2.94 Å
Au ×4 at 0.2500 0.7500 0.2500; neighbours 12 Cu at 2.94 Å, 4 Gd at 3.07 Å
Volume 89.2 Å³ per formula unit, formation energy -0.328 eV/atom
Same arrangement of atoms: ErCu4Au, ErNi4Cd, CeNdAl4, DyErAl4

BaMgPrMn2O6
Space group Pm (No. 6), 11 atoms in the conventional cell
Cell: a = 5.725 Å, b = 3.918 Å, c = 7.063 Å, β = 103.32 °
Ba ×1 at 0.9099 0.5000 0.3892; neighbours 8 O at 2.45–3.33 Å
Pr ×1 at 0.9506 0.0000 0.8894; neighbours 7 O at 2.30–2.68 Å
Mg ×1 at 0.4298 0.5000 0.0020; neighbours 5 O at 1.98–2.14 Å
Mn ×1 at 0.4794 0.5000 0.6363; neighbours 5 O at 2.10–2.29 Å
Mn ×1 at 0.3951 0.0000 0.3001; neighbours 5 O at 1.86–2.04 Å
O ×1 at 0.3879 0.0000 0.0352; neighbours 1 Mn at 1.86 Å, 2 Mg at 1.99 Å, 1 Pr at 2.48 Å
O ×1 at 0.7282 0.5000 0.9058; neighbours 1 Mg at 1.98 Å, 1 Mn at 2.10 Å, 2 Pr at 2.35 Å, 1 Ba at 3.33 Å
O ×1 at 0.1695 0.5000 0.7484; neighbours 1 Mg at 2.05 Å, 1 Mn at 2.10 Å, 1 Ba at 2.63 Å, 2 Pr at 2.64 Å
O ×1 at 0.4241 0.5000 0.3041; neighbours 3 Mn at 1.97–2.29 Å, 1 Mg at 2.14 Å, 2 Ba at 2.71–3.14 Å
O ×1 at 0.5973 0.0000 0.5655; neighbours 3 Mn at 1.96–2.17 Å, 1 Pr at 2.68 Å, 2 Ba at 3.10 Å
O ×1 at 0.0283 0.0000 0.2240; neighbours 1 Mn at 2.04 Å, 1 Pr at 2.30 Å, 2 Ba at 2.45 Å
Volume 154.2 Å³ per formula unit, formation energy -2.692 eV/atom